## Relaxed crystal structures (computed, from a machine-learned potential, ±0.7 kcal/mol per atom)

### FeMoO
Space group P3m1 (No. 156), 3 atoms in the conventional cell
Cell: a = 2.740 Å, c = 5.273 Å
Fe ×1 at 0.3333 0.6667 0.7863
Mo ×1 at 0.0000 0.0000 0.2215
O ×1 at 0.6667 0.3333 0.4923
Volume 34.3 Å³ per formula unit, formation energy -47 kcal/mol

### Fe2MoO4
Space group C2 (No. 5), 28 atoms in the conventional cell
Cell: a = 8.194 Å, b = 8.837 Å, c = 5.681 Å, β = 131.47 °
Fe ×2 at 0.0000 0.9924 0.0000
Fe ×2 at 0.0000 0.7370 0.5000
Fe ×4 at 0.2542 0.6265 0.2611
Mo ×4 at 0.9978 0.3766 0.7811
O ×4 at 0.2621 0.3833 0.2509
O ×4 at 0.0182 0.6037 0.7847
O ×4 at 0.0114 0.1498 0.2631
O ×4 at 0.2250 0.3703 0.7167
Volume 77.0 Å³ per formula unit, formation energy -266 kcal/mol

### Fe2Mo3O12
Space group P2_1/c (No. 14), 136 atoms in the conventional cell
Cell: a = 15.722 Å, b = 9.215 Å, c = 15.669 Å, β = 109.25 °
Fe ×4 at 0.3186 0.5339 0.9384
Fe ×4 at 0.5847 0.4823 0.6905
Fe ×4 at 0.0439 0.4582 0.1736
Fe ×4 at 0.8151 0.9728 0.9338
Mo ×4 at 0.6151 0.1154 0.7666
Mo ×4 at 0.7517 0.8856 0.3906
Mo ×4 at 0.8620 0.8699 0.7232
Mo ×4 at 0.5120 0.7457 0.5049
Mo ×4 at 0.2110 0.8670 0.8604
Mo ×4 at 0.9793 0.2537 0.4832
O ×4 at 0.7542 0.7849 0.9396
O ×4 at 0.5847 0.8917 0.5053
O ×4 at 0.3307 0.1073 0.7169
O ×4 at 0.3610 0.9415 0.3300
O ×4 at 0.0022 0.3863 0.9185
O ×4 at 0.3893 0.8067 0.7324
O ×4 at 0.7264 0.0193 0.4587
O ×4 at 0.4429 0.3515 0.3958
O ×4 at 0.9454 0.5010 0.2207
O ×4 at 0.7673 0.8801 0.6239
O ×4 at 0.5003 0.3614 0.5913
O ×4 at 0.9332 0.8814 0.9953
O ×4 at 0.3124 0.5659 0.3518
O ×4 at 0.8584 0.5754 0.8805
O ×4 at 0.4044 0.8082 0.4998
O ×4 at 0.1229 0.6023 0.2573
O ×4 at 0.3016 0.5593 0.6334
O ×4 at 0.1226 0.6577 0.5778
O ×4 at 0.5109 0.4567 0.2630
O ×4 at 0.0277 0.6890 0.9126
O ×4 at 0.1891 0.5392 0.4496
O ×4 at 0.0945 0.3057 0.2664
O ×4 at 0.8266 0.9059 0.8161
O ×4 at 0.2236 0.6792 0.8818
Volume 267.9 Å³ per formula unit, formation energy -731 kcal/mol

### RbFeMo2O8
Space group P-3 (No. 147), 12 atoms in the conventional cell
Cell: a = 5.582 Å, c = 7.417 Å
Rb ×1 at 0.0000 0.0000 0.5000
Fe ×1 at 0.0000 0.0000 0.0000
Mo ×2 at 0.6667 0.3333 0.2314
O ×2 at 0.3333 0.6667 0.5366
O ×6 at 0.1017 0.3232 0.8416
Volume 200.2 Å³ per formula unit, formation energy -555 kcal/mol

### Rb2Fe2TiMo6O24
Space group P-1 (No. 2), 35 atoms in the conventional cell
Cell: a = 8.330 Å, b = 8.374 Å, c = 8.381 Å, α = 99.13 °, β = 98.63 °, γ = 99.37 °
Rb ×2 at 0.8080 0.8055 0.8006
Ti ×1 at 0.5000 0.5000 0.0000
Fe ×1 at 0.0000 0.5000 0.5000
Fe ×1 at 0.5000 0.0000 0.5000
Mo ×2 at 0.7872 0.3069 0.7675
Mo ×2 at 0.7714 0.7875 0.3087
Mo ×2 at 0.3104 0.7681 0.7904
O ×2 at 0.8171 0.4280 0.6149
O ×2 at 0.6135 0.8193 0.4244
O ×2 at 0.4365 0.6152 0.8242
O ×2 at 0.7007 0.1001 0.6688
O ×2 at 0.6714 0.6905 0.1009
O ×2 at 0.1047 0.6656 0.7019
O ×2 at 0.9731 0.3070 0.8863
O ×2 at 0.8913 0.9724 0.3031
O ×2 at 0.3052 0.8912 0.9727
O ×2 at 0.6560 0.4087 0.8849
O ×2 at 0.8867 0.6666 0.4175
O ×2 at 0.4116 0.8813 0.6616
Volume 560.1 Å³ per formula unit, formation energy -1687 kcal/mol

### Sr2FeMoO6
Space group P4/n (No. 85), 120 atoms in the conventional cell, origin choice 2
Cell: a = 5.530 Å, c = 47.432 Å
Sr ×4 at 0.2500 0.7500 0.9166
Sr ×4 at 0.7500 0.2500 0.8333
Sr ×4 at 0.2500 0.7500 0.7500
Sr ×4 at 0.7500 0.2500 0.6667
Sr ×4 at 0.2500 0.7500 0.5834
Sr ×2 at 0.7500 0.2500 0.5000
Sr ×2 at 0.7500 0.2500 0.0000
Fe ×2 at 0.2500 0.2500 0.8760
Fe ×2 at 0.7500 0.7500 0.7915
Fe ×2 at 0.7500 0.7500 0.6250
Fe ×2 at 0.2500 0.2500 0.5417
Fe ×2 at 0.2500 0.2500 0.7084
Fe ×2 at 0.7500 0.7500 0.0429
Mo ×2 at 0.7500 0.7500 0.8743
Mo ×2 at 0.2500 0.2500 0.7918
Mo ×2 at 0.7500 0.7500 0.7083
Mo ×2 at 0.2500 0.2500 0.6250
Mo ×2 at 0.7500 0.7500 0.5417
Mo ×2 at 0.2500 0.2500 0.0409
O ×2 at 0.2500 0.2500 0.9166
O ×8 at 0.4736 0.9632 0.8748
O ×2 at 0.7500 0.7500 0.8339
O ×2 at 0.7500 0.7500 0.9167
O ×8 at 0.9741 0.4637 0.7916
O ×2 at 0.2500 0.2500 0.7509
O ×2 at 0.2500 0.2500 0.8325
O ×8 at 0.4743 0.9643 0.7083
O ×2 at 0.7500 0.7500 0.6675
O ×2 at 0.7500 0.7500 0.7491
O ×8 at 0.9742 0.4640 0.6250
O ×2 at 0.2500 0.2500 0.5842
O ×2 at 0.2500 0.2500 0.6658
O ×8 at 0.4742 0.9639 0.5417
O ×2 at 0.7500 0.7500 0.5009
O ×2 at 0.7500 0.7500 0.5825
O ×8 at 0.4631 0.9740 0.0415
O ×2 at 0.7500 0.7500 0.9994
Volume 120.9 Å³ per formula unit, formation energy -597 kcal/mol